# Crystal structures (computed, machine-learned potential, ±1.5 kcal/mol per atom)

### Tb5Au2Bi
Space group C2/c (No. 15), 32 atoms in the conventional cell
Cell: a = 16.463 Å, b = 7.793 Å, c = 6.901 Å, β = 92.25 °
Tb ×8 at 0.4134 0.5485 0.8977; neighbours 2 Au at 3.00–3.07 Å, 2 Bi at 3.16–3.33 Å, 10 Tb at 3.22–4.51 Å
Tb ×8 at 0.3884 0.9052 0.6027; neighbours 3 Au at 3.00–3.68 Å, 2 Bi at 3.17–3.24 Å, 11 Tb at 3.46–4.82 Å
Tb ×4 at 0.7500 0.7500 0.5000; neighbours 4 Au at 2.90 Å, 10 Tb at 3.22–4.82 Å
Bi ×4 at 0.5000 0.2141 0.7500; neighbours 8 Tb at 3.16–3.33 Å
Au ×8 at 0.7279 0.3951 0.3822; neighbours 1 Au at 2.86 Å, 7 Tb at 2.90–3.68 Å
Volume 221.2 Å³ per formula unit, formation energy -91 kcal/mol

### ThAu2Bi
Space group Fm-3m (No. 225), 16 atoms in the conventional cell
Cell: a = 7.211 Å
Th ×4 at 0.5000 0.0000 0.0000; neighbours 8 Au at 3.12 Å, 6 Bi at 3.61 Å, 12 Th at 5.10 Å
Bi ×4 at 0.0000 0.0000 0.0000; neighbours 8 Au at 3.12 Å, 6 Th at 3.61 Å
Au ×8 at 0.2500 0.2500 0.2500; neighbours 4 Bi at 3.12 Å, 4 Th at 3.12 Å
Volume 93.7 Å³ per formula unit, formation energy -44 kcal/mol
Same arrangement of atoms: LaCu2In, SmAu2In, Li2PrIn, LuNi2In

* * *

# Crystal structures (±3 kJ/mol per atom)

### AuBr3
Space group P2_1/c (No. 14), 32 atoms in the conventional cell
Cell: a = 6.737 Å, b = 20.335 Å, c = 7.991 Å, β = 120.44 °
Au ×4; neighbours 4 Br at 2.40–2.46 Å
Au ×4; neighbours 4 Br at 2.40–2.47 Å
Br ×4; neighbours 1 Au at 2.40 Å
Br ×4; neighbours 1 Au at 2.41 Å
Br ×4; neighbours 2 Au at 2.46 Å
Br ×4; neighbours 1 Au at 2.40 Å
Br ×4; neighbours 1 Au at 2.40 Å
Br ×4; neighbours 2 Au at 2.46 Å
Volume 118.0 Å³ per formula unit, formation energy −39 kJ/mol

---

### AuC2N4S2Br
Space group P1 (No. 1), 20 atoms in the conventional cell
Cell: a = 6.648 Å, b = 6.860 Å, c = 8.052 Å, α = 111.36 °, β = 98.27 °, γ = 93.24 °
Au ×1; neighbours 2 N at 2.06–2.09 Å, 2 S at 2.43–2.46 Å
Au ×1; neighbours 2 N at 2.07 Å, 2 S at 2.33–2.36 Å
C ×1; neighbours 2 N at 1.17–1.33 Å
C ×1; neighbours 2 N at 1.17–1.33 Å
C ×1; neighbours 2 N at 1.16–1.34 Å
C ×1; neighbours 2 N at 1.16–1.34 Å
S ×1; neighbours 1 N at 1.70 Å, 1 S at 1.99 Å, 1 Au at 2.43 Å
S ×1; neighbours 1 N at 1.76 Å, 1 S at 1.98 Å, 1 Au at 2.46 Å
S ×1; neighbours 1 S at 1.99 Å, 1 Au at 2.36 Å
S ×1; neighbours 1 S at 1.98 Å, 1 Au at 2.33 Å
Br ×1; neighbours 1 N at 1.92 Å
Br ×1; neighbours 1 N at 1.91 Å
N ×1; neighbours 1 C at 1.33 Å, 2 Au at 2.07–2.09 Å
N ×1; neighbours 1 C at 1.33 Å, 2 Au at 2.06 Å
N ×1; neighbours 1 C at 1.34 Å, 1 S at 1.70 Å, 1 Br at 1.91 Å
N ×1; neighbours 1 C at 1.34 Å, 1 S at 1.76 Å, 1 Br at 1.92 Å
N ×1; neighbours 1 C at 1.17 Å
N ×1; neighbours 1 C at 1.17 Å
N ×1; neighbours 1 C at 1.16 Å
N ×1; neighbours 1 C at 1.16 Å
Volume 168.0 Å³ per formula unit, formation energy 696 kJ/mol

---

### CoAuN6Br6
Space group P1 (No. 1), 28 atoms in the conventional cell
Cell: a = 6.335 Å, b = 9.302 Å, c = 12.226 Å, α = 101.17 °, β = 91.35 °, γ = 90.08 °
Co ×1; neighbours 2 N at 1.69 Å, 4 Br at 2.43–3.21 Å
Co ×1; neighbours 2 N at 1.69 Å, 4 Br at 2.43–3.21 Å
Au ×1; neighbours 4 Br at 2.40–2.46 Å
Au ×1; neighbours 4 Br at 2.40–2.46 Å
Br ×1; neighbours 1 Au at 2.40 Å
Br ×1; neighbours 1 Au at 2.40 Å
Br ×1; neighbours 1 Co at 2.43 Å, 1 Au at 2.45 Å
Br ×1; neighbours 1 Co at 2.43 Å, 1 Au at 2.46 Å
Br ×1; neighbours 1 Au at 2.46 Å, 1 Co at 2.46 Å
Br ×1; neighbours 1 Au at 2.46 Å, 1 Co at 2.46 Å
Br ×1; neighbours 1 Au at 2.40 Å
Br ×1; neighbours 1 Au at 2.40 Å
Br ×1; neighbours 1 N at 1.81 Å, 1 Co at 3.21 Å
Br ×1; neighbours 1 N at 1.81 Å, 1 Co at 3.21 Å
Br ×1; neighbours 1 N at 1.80 Å, 1 Co at 3.18 Å
Br ×1; neighbours 1 N at 1.80 Å, 1 Co at 3.17 Å
N ×1; neighbours 1 N at 1.10 Å
N ×1; neighbours 1 N at 1.10 Å
N ×1; neighbours 1 N at 1.10 Å
N ×1; neighbours 1 N at 1.10 Å
N ×1; neighbours 1 Co at 1.69 Å, 1 Br at 1.80 Å
N ×1; neighbours 1 Co at 1.69 Å, 1 Br at 1.80 Å
N ×1; neighbours 1 Co at 1.69 Å, 1 Br at 1.81 Å
N ×1; neighbours 1 Co at 1.69 Å, 1 Br at 1.81 Å
N ×1; neighbours 1 N at 1.10 Å
N ×1; neighbours 1 N at 1.10 Å
N ×1; neighbours 1 N at 1.10 Å
N ×1; neighbours 1 N at 1.10 Å
Volume 353.3 Å³ per formula unit, formation energy 390 kJ/mol

---

### Cs3AuBr6
Space group Fm-3m (No. 225), 40 atoms in the conventional cell
Cell: a = 11.695 Å
Cs ×8; neighbours 12 Br at 4.15 Å
Cs ×4; neighbours 6 Br at 3.25 Å
Au ×4; neighbours 6 Br at 2.59 Å
Br ×24; neighbours 1 Au at 2.59 Å, 5 Cs at 3.25–4.15 Å
Volume 399.9 Å³ per formula unit, formation energy −1096 kJ/mol

---

### Cs2AuBr
Space group Cmmm (No. 65), 8 atoms in the conventional cell
Cell: a = 8.484 Å, b = 8.509 Å, c = 4.206 Å
Cs ×4; neighbours 4 Au at 3.67 Å, 4 Br at 3.67 Å
Au ×2; neighbours 8 Cs at 3.67 Å
Br ×2; neighbours 8 Cs at 3.67 Å
Volume 151.8 Å³ per formula unit, formation energy −436 kJ/mol

---

### Cs3Au2Br11
Space group P2_1/c (No. 14), 64 atoms in the conventional cell
Cell: a = 7.599 Å, b = 15.806 Å, c = 18.231 Å, β = 93.53 °
Cs ×4; neighbours 12 Br at 3.58–4.33 Å
Cs ×4; neighbours 11 Br at 3.56–4.11 Å
Cs ×4; neighbours 11 Br at 3.53–4.07 Å
Au ×4; neighbours 4 Br at 2.42 Å
Au ×4; neighbours 4 Br at 2.42 Å
Br ×4; neighbours 1 Br at 2.55 Å, 3 Cs at 3.53–3.84 Å
Br ×4; neighbours 1 Au at 2.43 Å, 3 Cs at 3.73–4.07 Å
Br ×4; neighbours 1 Br at 2.56 Å, 4 Cs at 3.56–4.33 Å
Br ×4; neighbours 1 Au at 2.43 Å, 3 Cs at 3.70–3.77 Å
Br ×4; neighbours 1 Au at 2.42 Å, 3 Cs at 3.57–3.62 Å
Br ×4; neighbours 1 Au at 2.44 Å, 3 Cs at 3.62–3.70 Å
Br ×4; neighbours 1 Au at 2.42 Å, 3 Cs at 3.58–3.82 Å
Br ×4; neighbours 1 Au at 2.43 Å, 4 Cs at 3.66–3.92 Å
Br ×4; neighbours 1 Au at 2.42 Å, 3 Cs at 3.56–4.05 Å
Br ×4; neighbours 2 Br at 2.55–2.56 Å, 2 Cs at 3.77–3.92 Å
Br ×4; neighbours 1 Au at 2.43 Å, 3 Cs at 3.71–4.05 Å
Volume 546.4 Å³ per formula unit, formation energy −1415 kJ/mol